# Relaxed crystal structure (calculated, ±0.05 eV per atom)

### Ti4CrC5
Space group R-3m (No. 166), 30 atoms in the conventional cell
Cell: a = 3.021 Å, c = 36.863 Å
Ti ×6 at 0.0000 0.0000 0.6019; neighbours 6 C at 2.14 Å, 3 Cr at 2.96 Å, 9 Ti at 3.02–3.05 Å
Ti ×6 at 0.6667 0.3333 0.5339; neighbours 6 C at 2.15 Å, 12 Ti at 3.02–3.05 Å
Cr ×3 at 0.6667 0.3333 0.3333; neighbours 6 C at 2.08 Å, 6 Ti at 2.96 Å, 6 Cr at 3.02 Å
C ×6 at 0.6667 0.3333 0.4320; neighbours 6 Ti at 2.15 Å
C ×3 at 0.0000 0.0000 0.5000; neighbours 6 Ti at 2.15 Å
C ×6 at 0.3333 0.6667 0.3643; neighbours 3 Cr at 2.08 Å, 3 Ti at 2.14 Å
Volume 97.1 Å³ per formula unit, formation energy -6.97 eV per formula unit